PaTc2E, E = Si, Ge and Sn, space group Fm-3m (No. 225) (computed, ±1.5 kcal/mol per atom)

compound: PaTc2Si, PaTc2Ge, PaTc2Sn
a (Å): 6.424, 6.478, 6.650
E–Tc distance (Å): 2.78, 2.80, 2.88
energy of formation (kcal/mol): -30, -27, -29

Tellurides of Pa (±4 kJ/mol per atom of the compound)

compound  Te per Pa  formation energy per Pa (kJ/mol)  formation energy per Te (kJ/mol)
Pa3Te     0.33       -56                               -167
PaTe3     3.00       -297                              -99

Pa3Te + 8 Te -> 3 PaTe3: -725 ± 40 kJ/mol, or -91 per Te